## Crystal structures (computed, from a machine-learned potential, ±1.2 kcal/mol per atom)

Cs3PdH5
Space group P4/mbm (No. 127), 18 atoms in the conventional cell
Cell: a = 7.997 Å, c = 6.230 Å
Cs ×2 at 0.0000 0.0000 0.0000
Cs ×4 at 0.1849 0.6849 0.5000
H ×2 at 0.0000 0.0000 0.5000
H ×8 at 0.6045 0.1045 0.8158
Pd ×2 at 0.5000 0.0000 0.0000
Volume 199.2 Å³ per formula unit, formation energy -62 kcal/mol

Ho2HfS5
Space group Pnma (No. 62), 32 atoms in the conventional cell
Cell: a = 11.411 Å, b = 7.673 Å, c = 7.184 Å
Ho ×8 at 0.6786 0.9976 0.0236
Hf ×4 at 0.5058 0.2500 0.5752
S ×8 at 0.4062 0.4630 0.3375
S ×4 at 0.6817 0.2500 0.3322
S ×4 at 0.5032 0.2500 0.9488
S ×4 at 0.2914 0.2500 0.6893
Volume 157.2 Å³ per formula unit, formation energy -403 kcal/mol

Pb2Ir2O7
Space group Fd-3m (No. 227), 88 atoms in the conventional cell, origin choice 2
Cell: a = 10.180 Å
Ir ×16 at 0.0000 0.7500 0.2500
Pb ×16 at 0.5000 0.7500 0.2500
O ×48 at 0.8750 0.8750 0.5831
O ×8 at 0.6250 0.6250 0.1250
Volume 131.9 Å³ per formula unit, formation energy -252 kcal/mol

CrVMoO7
Space group P-1 (No. 2), 20 atoms in the conventional cell
Cell: a = 5.522 Å, b = 6.585 Å, c = 7.861 Å, α = 83.73 °, β = 89.99 °, γ = 78.14 °
V ×2 at 0.3108 0.7593 0.6644
Cr ×2 at 0.8319 0.6860 0.4045
Mo ×2 at 0.2973 0.7883 0.1096
O ×2 at 0.2178 0.0531 0.0963
O ×2 at 0.5727 0.7079 0.2340
O ×2 at 0.0680 0.6821 0.2200
O ×2 at 0.7955 0.9883 0.3880
O ×2 at 0.8944 0.3771 0.4246
O ×2 at 0.6596 0.2994 0.1067
O ×2 at 0.4115 0.3099 0.4171
Volume 139.0 Å³ per formula unit, formation energy -504 kcal/mol

Al4Si19
Space group P1 (No. 1), 46 atoms in the conventional cell
Cell: a = 9.932 Å, b = 10.315 Å, c = 10.321 Å, α = 91.76 °, β = 96.27 °, γ = 94.86 °
Al ×1 at 0.4921 0.0003 0.7389
Al ×1 at 0.7708 0.5013 0.0224
Al ×1 at 0.9740 0.2370 0.5190
Al ×1 at 0.2975 0.9799 0.0873
Al ×1 at 0.1176 0.7006 0.9378
Al ×1 at 0.9306 0.8418 0.7021
Al ×1 at 0.8257 0.6391 0.5278
Al ×1 at 0.3900 0.5037 0.1726
Si ×1 at 0.4990 0.9939 0.2550
Si ×1 at 0.2496 0.5049 0.9638
Si ×1 at 0.0560 0.7704 0.5161
Si ×1 at 0.1965 0.1785 0.1471
Si ×1 at 0.1874 0.8097 0.7364
Si ×1 at 0.8199 0.8404 0.2269
Si ×1 at 0.7973 0.1789 0.8285
Si ×1 at 0.3305 0.6603 0.6574
Si ×1 at 0.3343 0.3131 0.3007
Si ×1 at 0.6838 0.6924 0.3325
Si ×1 at 0.6781 0.3233 0.6945
Si ×1 at 0.8024 0.8262 0.8936
Si ×1 at 0.8351 0.2076 0.2092
Si ×1 at 0.1542 0.1716 0.7891
Si ×1 at 0.1468 0.8103 0.1791
Si ×1 at 0.7032 0.3282 0.3402
Si ×1 at 0.6927 0.6944 0.7120
Si ×1 at 0.2966 0.2983 0.6595
Si ×1 at 0.2932 0.6742 0.2923
Si ×1 at 0.2868 0.9995 0.8501
Si ×1 at 0.6985 0.0140 0.1493
Si ×1 at 0.6792 0.0018 0.9210
Si ×1 at 0.1189 0.3045 0.9735
Si ×1 at 0.8926 0.3073 0.0144
Si ×1 at 0.9084 0.7140 0.0651
Si ×1 at 0.0466 0.1440 0.3049
Si ×1 at 0.0333 0.9144 0.3392
Si ×1 at 0.9386 0.0819 0.6877
Si ×1 at 0.1876 0.5947 0.4664
Si ×1 at 0.1886 0.3617 0.4581
Si ×1 at 0.8222 0.4037 0.5436
Si ×1 at 0.3806 0.4880 0.7900
Si ×1 at 0.6224 0.5023 0.8160
Si ×1 at 0.6373 0.4994 0.2063
Si ×1 at 0.5132 0.8030 0.6090
Si ×1 at 0.4946 0.8036 0.3785
Si ×1 at 0.4858 0.1913 0.6043
Si ×1 at 0.5097 0.1904 0.3811
Volume 523.2 Å³ per formula unit, formation energy 155 kcal/mol

Li4Co3Nb3V2O16
Space group P1 (No. 1), 28 atoms in the conventional cell
Cell: a = 5.971 Å, b = 5.982 Å, c = 9.552 Å, α = 89.22 °, β = 89.62 °, γ = 60.27 °
Li ×1 at 0.6465 0.6858 0.0958
Li ×1 at 0.0436 0.9699 0.9969
Li ×1 at 0.8245 0.0752 0.5423
Li ×1 at 0.3254 0.3378 0.6141
Nb ×1 at 0.3716 0.8245 0.7712
Nb ×1 at 0.1370 0.2007 0.2781
Nb ×1 at 0.2018 0.6649 0.3024
V ×1 at 0.7048 0.6488 0.5192
V ×1 at 0.3896 0.3051 0.9963
Co ×1 at 0.8602 0.3371 0.7890
Co ×1 at 0.8762 0.7878 0.7897
Co ×1 at 0.6601 0.1492 0.2798
O ×1 at 0.8456 0.3087 0.4008
O ×1 at 0.9757 0.5106 0.6468
O ×1 at 0.6668 0.6656 0.8985
O ×1 at 0.0223 0.9910 0.6983
O ×1 at 0.0199 0.9846 0.1843
O ×1 at 0.8619 0.8172 0.3994
O ×1 at 0.5163 0.5262 0.6458
O ×1 at 0.5328 0.9652 0.6494
O ×1 at 0.6825 0.1615 0.9213
O ×1 at 0.3557 0.8290 0.3914
O ×1 at 0.4533 0.0495 0.1537
O ×1 at 0.4587 0.4901 0.1585
O ×1 at 0.3140 0.3348 0.4006
O ×1 at 0.2145 0.1462 0.9006
O ×1 at 0.0152 0.4969 0.1704
O ×1 at 0.2163 0.6397 0.9022
Volume 296.3 Å³ per formula unit, formation energy -1491 kcal/mol

Na3CaAl3Si3SO16
Space group P1 (No. 1), 27 atoms in the conventional cell
Cell: a = 7.679 Å, b = 7.967 Å, c = 8.171 Å, α = 102.92 °, β = 93.52 °, γ = 118.52 °
Na ×1 at 0.9834 0.9531 0.5148
Na ×1 at 0.9371 0.1202 0.0744
Na ×1 at 0.2456 0.7632 0.8395
Ca ×1 at 0.5181 0.6479 0.0591
Al ×1 at 0.4904 0.9619 0.4453
Al ×1 at 0.3054 0.5357 0.3967
Al ×1 at 0.7723 0.5874 0.7430
Si ×1 at 0.6066 0.8456 0.7223
Si ×1 at 0.9015 0.3450 0.4919
Si ×1 at 0.4554 0.2638 0.4611
S ×1 at 0.9687 0.7560 0.1152
O ×1 at 0.8652 0.8538 0.2187
O ×1 at 0.7793 0.5932 0.9627
O ×1 at 0.1003 0.8957 0.0230
O ×1 at 0.1720 0.4794 0.9322
O ×1 at 0.0373 0.3976 0.3478
O ×1 at 0.7862 0.7933 0.6914
O ×1 at 0.3026 0.0309 0.4468
O ×1 at 0.9422 0.5387 0.6399
O ×1 at 0.5955 0.8864 0.9210
O ×1 at 0.6482 0.2166 0.4018
O ×1 at 0.4216 0.7343 0.3057
O ×1 at 0.2118 0.3583 0.9964
O ×1 at 0.6485 0.0228 0.6353
O ×1 at 0.5316 0.3901 0.6569
O ×1 at 0.3909 0.3652 0.3419
O ×1 at 0.3820 0.6638 0.6149
Volume 419.8 Å³ per formula unit, formation energy -1575 kcal/mol

Cu2CO5
Space group P2_1/c (No. 14), 32 atoms in the conventional cell
Cell: a = 2.945 Å, b = 8.811 Å, c = 12.599 Å, β = 101.21 °
Cu ×4 at 0.4781 0.0161 0.7239
Cu ×4 at 0.1079 0.2521 0.8795
C ×4 at 0.1409 0.2848 0.6308
O ×4 at 0.0319 0.1413 0.6449
O ×4 at 0.0986 0.3710 0.7150
O ×4 at 0.2587 0.3328 0.5501
O ×4 at 0.5814 0.1252 0.8513
O ×4 at 0.6247 0.3872 0.8976
Volume 80.2 Å³ per formula unit, formation energy -137 kcal/mol